Relaxed crystal structures (calculated, from a machine-learned potential, ±0.03 eV per atom)

Li2FeF5
Space group Pnma (No. 62), 32 atoms in the conventional cell
Cell: a = 8.730 Å, b = 6.087 Å, c = 6.162 Å
Li ×8 at 0.3424 0.5219 0.9475
Fe ×4 at 0.9940 0.7500 0.0807
F ×4 at 0.4778 0.7500 0.0864
F ×4 at 0.8063 0.2500 0.0603
F ×8 at 0.0597 0.4565 0.1714
F ×4 at 0.7759 0.7500 0.1071
Volume 81.9 Å³ per formula unit, formation energy -22.53 eV per formula unit

LiFeF4
Space group I-42d (No. 122), 48 atoms in the conventional cell
Cell: a = 9.828 Å, c = 5.902 Å
Li ×8 at 0.5408 0.7500 0.6250
Fe ×8 at 0.5560 0.2500 0.1250
F ×16 at 0.6636 0.4065 0.0332
F ×16 at 0.5921 0.3276 0.4118
Volume 71.2 Å³ per formula unit, formation energy -16.35 eV per formula unit

LiFe2F5
Space group Pnnm (No. 58), 32 atoms in the conventional cell
Cell: a = 8.369 Å, b = 8.596 Å, c = 6.222 Å
Li ×4 at 0.7545 0.7627 0.0000
Fe ×4 at 0.0000 0.0000 0.2534
Fe ×4 at 0.8635 0.3694 0.0000
F ×4 at 0.9146 0.1354 0.0000
F ×4 at 0.9240 0.1408 0.5000
F ×4 at 0.9032 0.6087 0.0000
F ×8 at 0.7884 0.8790 0.2516
Volume 111.9 Å³ per formula unit, formation energy -20.63 eV per formula unit

Li2Fe3F8
Space group P2_1/c (No. 14), 26 atoms in the conventional cell
Cell: a = 5.762 Å, b = 11.939 Å, c = 5.089 Å, β = 115.37 °
Li ×4 at 0.2064 0.8819 0.6427
Fe ×2 at 0.0000 0.5000 0.5000
Fe ×4 at 0.3946 0.1512 0.6713
F ×4 at 0.5377 0.2977 0.5790
F ×4 at 0.9032 0.8530 0.7094
F ×4 at 0.2266 0.0248 0.7910
F ×4 at 0.2755 0.5849 0.8234
Volume 158.2 Å³ per formula unit, formation energy -34.01 eV per formula unit

LiFe2F7
Space group P2/c (No. 13), 20 atoms in the conventional cell
Cell: a = 5.417 Å, b = 5.092 Å, c = 9.868 Å, β = 100.81 °
Li ×2 at 0.0000 0.0322 0.7500
Fe ×4 at 0.5790 0.7486 0.9318
F ×2 at 0.5000 0.5961 0.7500
F ×4 at 0.6410 0.0593 0.6111
F ×4 at 0.7190 0.5659 0.5210
F ×4 at 0.8521 0.8996 0.8812
Volume 133.7 Å³ per formula unit, formation energy -26.14 eV per formula unit

Li5FeF8
Space group Cmmm (No. 65), 28 atoms in the conventional cell
Cell: a = 5.690 Å, b = 8.189 Å, c = 5.858 Å
Li ×8 at 0.2500 0.7500 0.7768
Li ×2 at 0.5000 0.0000 0.0000
Fe ×2 at 0.5000 0.0000 0.5000
F ×4 at 0.5000 0.7669 0.0000
F ×4 at 0.5000 0.7655 0.5000
F ×8 at 0.2734 0.0000 0.7411
Volume 136.5 Å³ per formula unit, formation energy -41.86 eV per formula unit

Li2FeF5
Space group P2_12_12_1 (No. 19), 32 atoms in the conventional cell
Cell: a = 5.175 Å, b = 8.535 Å, c = 9.291 Å
Li ×4 at 0.3995 0.7001 0.4196
Li ×4 at 0.4123 0.0334 0.3873
Fe ×4 at 0.3900 0.6167 0.7639
F ×4 at 0.7980 0.1724 0.9102
F ×4 at 0.8134 0.3651 0.1486
F ×4 at 0.0700 0.9673 0.0838
F ×4 at 0.1903 0.1971 0.3495
F ×4 at 0.1425 0.4528 0.7754
Volume 102.6 Å³ per formula unit, formation energy -22.71 eV per formula unit

LiFeF4
Space group P2_1/c (No. 14), 24 atoms in the conventional cell
Cell: a = 5.537 Å, b = 4.639 Å, c = 9.998 Å, β = 95.88 °
Li ×4 at 0.4001 0.9944 0.1241
Fe ×4 at 0.1426 0.9898 0.3749
F ×4 at 0.0873 0.7822 0.2050
F ×4 at 0.1408 0.3107 0.0480
F ×4 at 0.3431 0.6983 0.4511
F ×4 at 0.3914 0.1827 0.3010
Volume 63.9 Å³ per formula unit, formation energy -16.78 eV per formula unit